Crystal structure (computed, ±0.03 eV/atom)

### NaAuF4
Space group I4/mcm (No. 140), 24 atoms in the conventional cell
Cell: a = 5.577 Å, c = 10.404 Å
Na ×4; neighbours 8 F at 2.41 Å
Au ×4; neighbours 4 F at 1.92 Å
F ×16; neighbours 1 Au at 1.92 Å, 2 Na at 2.41 Å
Volume 80.9 Å³ per formula unit, formation energy −1.800 eV/atom
Same arrangement of atoms: LiCuF4, SrPdF4, AgAuF4, SrCrF4